# Relaxed crystal structures (calculated, ±0.05 eV per atom)

CrO3
Space group P1 (No. 1), 4 atoms in the conventional cell
Cell: a = 3.042 Å, b = 4.305 Å, c = 4.891 Å, α = 115.98 °, β = 90.15 °, γ = 90.19 °
Cr ×1 at 0.9997 0.0673 0.8752; neighbours 4 O at 1.58–1.77 Å
O ×1 at 0.0028 0.4314 0.1610; neighbours 1 Cr at 1.58 Å
O ×1 at 0.4988 0.8566 0.8757; neighbours 2 Cr at 1.77 Å
O ×1 at 0.9986 0.1445 0.5881; neighbours 1 Cr at 1.58 Å
Volume 57.6 Å³ per formula unit, formation energy -5.89 eV per formula unit

---

K3Na
Space group Pm-3m (No. 221), 4 atoms in the conventional cell
Cell: a = 6.244 Å
K ×3 at 0.5000 0.0000 0.0000; neighbours 4 Na at 4.41 Å, 8 K at 4.41 Å
Na ×1 at 0.5000 0.5000 0.5000; neighbours 12 K at 4.41 Å
Volume 243.4 Å³ per formula unit, formation energy 0.06 eV per formula unit

---

Rb2CuF4
Space group I4/mmm (No. 139), 14 atoms in the conventional cell
Cell: a = 4.183 Å, c = 13.177 Å
Rb ×4 at 0.0000 0.0000 0.3565; neighbours 9 F at 2.80–2.96 Å
Cu ×2 at 0.5000 0.5000 0.5000; neighbours 6 F at 1.90–2.09 Å
F ×4 at 0.0000 0.0000 0.1444; neighbours 1 Cu at 1.90 Å, 5 Rb at 2.80–2.96 Å
F ×4 at 0.5000 0.0000 0.5000; neighbours 2 Cu at 2.09 Å, 4 Rb at 2.82 Å
Volume 115.3 Å³ per formula unit, formation energy -17.85 eV per formula unit

---

CdSO3
Space group P2_1/c (No. 14), 40 atoms in the conventional cell
Cell: a = 5.555 Å, b = 12.493 Å, c = 8.457 Å, β = 100.54 °
Cd ×4 at 0.8214 0.4212 0.6168; neighbours 6 O at 2.27–2.41 Å
Cd ×4 at 0.3717 0.2551 0.8511; neighbours 6 O at 2.24–2.35 Å
S ×4 at 0.9680 0.3258 0.0213; neighbours 3 O at 1.53 Å
S ×4 at 0.4083 0.9771 0.2559; neighbours 3 O at 1.53–1.55 Å
O ×4 at 0.5101 0.0912 0.2613; neighbours 1 S at 1.53 Å, 2 Cd at 2.25–2.30 Å
O ×4 at 0.1954 0.2435 0.5838; neighbours 1 S at 1.54 Å, 2 Cd at 2.30–2.35 Å
O ×4 at 0.5839 0.5771 0.6577; neighbours 1 S at 1.55 Å, 2 Cd at 2.24–2.41 Å
O ×4 at 0.9887 0.6547 0.1499; neighbours 1 S at 1.53 Å, 2 Cd at 2.27–2.30 Å
O ×4 at 0.1655 0.9785 0.1364; neighbours 1 S at 1.53 Å, 2 Cd at 2.27 Å
O ×4 at 0.2455 0.7453 0.4930; neighbours 1 S at 1.54 Å, 2 Cd at 2.28 Å
Volume 72.1 Å³ per formula unit, formation energy -7.20 eV per formula unit

---

NiTi3V2P6O24
Space group R3 (No. 146), 108 atoms in the conventional cell
Cell: a = 8.514 Å, c = 20.519 Å
Ti ×3 at 0.3333 0.6667 0.0206; neighbours 6 O at 1.85–2.00 Å
Ti ×3 at 0.3333 0.6667 0.8093; neighbours 6 O at 1.87–2.02 Å
Ti ×3 at 0.3333 0.6667 0.3123; neighbours 6 O at 1.85–2.05 Å
V ×3 at 0.3333 0.6667 0.6659; neighbours 6 O at 2.13–2.16 Å
V ×3 at 0.3333 0.6667 0.1647; neighbours 6 O at 2.17 Å
Ni ×3 at 0.3333 0.6667 0.5256; neighbours 6 O at 1.97–2.08 Å
P ×9 at 0.6667 0.6270 0.0855; neighbours 4 O at 1.47–1.55 Å
P ×9 at 0.2939 0.2957 0.2494; neighbours 4 O at 1.51–1.54 Å
O ×9 at 0.5239 0.6709 0.3572; neighbours 1 P at 1.55 Å, 1 Ti at 1.85 Å
O ×9 at 0.8387 0.8156 0.0760; neighbours 1 P at 1.55 Å, 1 Ti at 2.02 Å, 1 V at 2.16 Å
O ×9 at 0.6627 0.5343 0.1467; neighbours 1 P at 1.47 Å, 1 Ni at 1.97 Å
O ×9 at 0.5034 0.6601 0.0864; neighbours 1 P at 1.55 Å, 1 Ti at 2.00 Å, 1 V at 2.18 Å
O ×9 at 0.1912 0.1902 0.1883; neighbours 1 P at 1.54 Å, 1 Ti at 1.87 Å
O ×9 at 0.4739 0.3068 0.2605; neighbours 1 P at 1.51 Å, 1 Ni at 2.08 Å, 1 V at 2.13 Å
O ×9 at 0.3152 0.4857 0.2424; neighbours 1 P at 1.54 Å, 1 Ti at 2.05 Å, 1 V at 2.17 Å
O ×9 at 0.3584 0.4931 0.9750; neighbours 1 P at 1.53 Å, 1 Ti at 1.85 Å
Volume 429.4 Å³ per formula unit, formation energy -95.18 eV per formula unit

---

Na4FeO5
Space group P1 (No. 1), 20 atoms in the conventional cell
Cell: a = 5.525 Å, b = 5.653 Å, c = 8.549 Å, α = 108.54 °, β = 102.39 °, γ = 97.70 °
Na ×1 at 0.6887 0.3895 0.9135; neighbours 6 O at 2.24–2.56 Å
Na ×1 at 0.1757 0.3748 0.4039; neighbours 6 O at 2.24–2.53 Å
Na ×1 at 0.0878 0.1790 0.6987; neighbours 6 O at 2.26–2.98 Å
Na ×1 at 0.6059 0.1918 0.1979; neighbours 6 O at 2.22–2.83 Å
Na ×1 at 0.9080 0.7925 0.2940; neighbours 6 O at 2.26–2.67 Å
Na ×1 at 0.4131 0.8226 0.8006; neighbours 6 O at 2.30–2.87 Å
Na ×1 at 0.2783 0.5946 0.1096; neighbours 5 O at 2.28–2.36 Å
Na ×1 at 0.7739 0.5903 0.6097; neighbours 6 O at 2.31–3.00 Å
Fe ×1 at 0.5012 0.0072 0.4790; neighbours 6 O at 1.79–1.93 Å
Fe ×1 at 0.0566 0.0339 0.0395; neighbours 5 O at 1.78–2.15 Å
O ×1 at 0.6837 0.0387 0.6966; neighbours 1 Fe at 1.86 Å, 4 Na at 2.24–2.55 Å
O ×1 at 0.2812 0.0087 0.2703; neighbours 2 Fe at 1.93–2.15 Å, 4 Na at 2.24–2.33 Å
O ×1 at 0.9569 0.3206 0.1320; neighbours 1 Fe at 1.78 Å, 5 Na at 2.23–2.67 Å
O ×1 at 0.4468 0.3067 0.6273; neighbours 1 Fe at 1.87 Å, 5 Na at 2.29–2.87 Å
O ×1 at 0.2990 0.1786 0.9677; neighbours 1 Fe at 1.79 Å, 5 Na at 2.28–2.52 Å
O ×1 at 0.7833 0.1598 0.4477; neighbours 1 Fe at 1.79 Å, 5 Na at 2.22–2.50 Å
O ×1 at 0.7548 0.8242 0.0244; neighbours 1 Fe at 1.87 Å, 4 Na at 2.28–2.49 Å
O ×1 at 0.2255 0.8006 0.5140; neighbours 1 Fe at 1.93 Å, 5 Na at 2.24–3.00 Å
O ×1 at 0.0422 0.7062 0.8890; neighbours 1 Fe at 1.87 Å, 5 Na at 2.36–2.98 Å
O ×1 at 0.5373 0.6794 0.3846; neighbours 1 Fe at 1.83 Å, 5 Na at 2.32–2.83 Å
Volume 120.7 Å³ per formula unit, formation energy -13.86 eV per formula unit


# Relaxed crystal structures (±1.2 kcal/mol per atom)

### Li4Ni3Fe3O12
Space group F222 (No. 22), 88 atoms in the conventional cell
Cell: a = 5.594 Å, b = 8.457 Å, c = 16.727 Å
Li ×8 at 0.0000 0.0000 0.8298; neighbours 6 O at 1.95–2.34 Å
Li ×8 at 0.7500 0.2500 0.0796; neighbours 6 O at 1.95–2.35 Å
Fe ×8 at 0.2500 0.2500 0.0858; neighbours 6 O at 1.88–2.02 Å
Fe ×4 at 0.2500 0.2500 0.7500; neighbours 6 O at 1.86–1.98 Å
Ni ×4 at 0.0000 0.0000 0.0000; neighbours 6 O at 1.86–1.98 Å
Ni ×8 at 0.0000 0.5000 0.1649; neighbours 6 O at 1.89–2.01 Å
O ×8 at 0.0000 0.2203 0.0000; neighbours 1 Ni at 1.86 Å, 2 Li at 1.95 Å, 2 Fe at 2.02 Å
O ×16 at 0.9908 0.2762 0.1642; neighbours 1 Ni at 1.89 Å, 2 Li at 1.97–2.34 Å, 2 Fe at 1.97 Å
O ×16 at 0.2395 0.0273 0.0864; neighbours 1 Fe at 1.88 Å, 2 Li at 1.95–2.35 Å, 2 Ni at 1.98 Å
O ×8 at 0.7500 0.5306 0.7500; neighbours 1 Fe at 1.86 Å, 2 Li at 1.95 Å, 2 Ni at 2.01 Å
Volume 197.8 Å³ per formula unit, formation energy −762 kcal/mol

### MgIn2
Space group P-62m (No. 189), 6 atoms in the conventional cell
Cell: a = 5.662 Å, c = 5.175 Å
Mg ×2 at 0.6667 0.3333 0.0000; neighbours 9 In at 3.19–3.27 Å, 3 Mg at 3.27 Å
In ×3 at 0.6587 0.0000 0.5000; neighbours 4 Mg at 3.19 Å, 8 In at 3.23–3.35 Å
In ×1 at 0.0000 0.0000 0.0000; neighbours 6 In at 3.23 Å, 6 Mg at 3.27 Å
Volume 71.8 Å³ per formula unit, formation energy −3 kcal/mol

### YTi2O4
Space group Imma (No. 74), 28 atoms in the conventional cell
Cell: a = 6.150 Å, b = 6.405 Å, c = 8.535 Å
Y ×4 at 0.0000 0.5000 0.0000; neighbours 6 O at 2.25–2.29 Å
Ti ×4 at 0.7500 0.7500 0.2500; neighbours 6 O at 2.06–2.12 Å
Ti ×4 at 0.5000 0.5000 0.0000; neighbours 6 O at 2.04–2.16 Å
O ×8 at 0.5000 0.0356 0.7627; neighbours 3 Ti at 2.04–2.06 Å, 1 Y at 2.25 Å
O ×8 at 0.2652 0.2500 0.9978; neighbours 3 Ti at 2.12–2.16 Å, 2 Y at 2.29 Å
Volume 84.0 Å³ per formula unit, formation energy −505 kcal/mol